Crystal structures (computed, ±5 kJ/mol per atom)

InSb
Space group P4/mmm (No. 123), 2 atoms in the conventional cell
Cell: a = 3.025 Å, c = 6.075 Å
In ×1; neighbours 4 In at 3.03 Å, 2 Sb at 3.04 Å
Sb ×1; neighbours 4 Sb at 3.03 Å, 2 In at 3.04 Å
Volume 55.6 Å³ per formula unit, formation energy 10 kJ/mol
Same arrangement of atoms: GaP, SnSb, CdTe

---

Ca3MgNi14
Space group R3m (No. 160), 54 atoms in the conventional cell
Cell: a = 4.919 Å, c = 35.550 Å
Ca ×3; neighbours 18 Ni at 2.84–3.22 Å, 2 Ca at 3.49–3.75 Å
Ca ×3; neighbours 18 Ni at 2.84–3.19 Å, 1 Mg at 3.36 Å, 1 Ca at 3.75 Å
Ca ×3; neighbours 12 Ni at 2.84–2.95 Å, 3 Mg at 3.11 Å, 1 Ca at 3.49 Å
Mg ×3; neighbours 12 Ni at 2.79–3.02 Å, 4 Ca at 3.11–3.36 Å
Ni ×3; neighbours 9 Ni at 2.41–2.84 Å, 3 Ca at 2.84 Å
Ni ×3; neighbours 9 Ni at 2.41–2.84 Å, 3 Ca at 2.84 Å
Ni ×3; neighbours 9 Ni at 2.42–2.84 Å, 3 Ca at 2.84 Å
Ni ×3; neighbours 9 Ni at 2.42–2.84 Å, 3 Ca at 2.84 Å
Ni ×9; neighbours 7 Ni at 2.41–2.47 Å, 4 Ca at 2.84–3.22 Å, 1 Mg at 3.02 Å
Ni ×9; neighbours 7 Ni at 2.41–2.46 Å, 2 Mg at 2.79 Å, 3 Ca at 2.95–3.19 Å
Ni ×9; neighbours 8 Ni at 2.42–2.46 Å, 4 Ca at 3.08–3.11 Å
Ni ×3; neighbours 6 Ni at 2.44–2.47 Å, 3 Ca at 2.90 Å, 3 Mg at 2.91 Å
Volume 248.3 Å³ per formula unit, formation energy -175 kJ/mol

---

MgSb4O10
Space group P1 (No. 1), 15 atoms in the conventional cell
Cell: a = 3.862 Å, b = 5.267 Å, c = 10.746 Å, α = 92.82 °, β = 99.67 °, γ = 110.61 °
Mg ×1; neighbours 5 O at 1.84–2.14 Å
Sb ×1; neighbours 6 O at 1.91–2.10 Å
Sb ×1; neighbours 6 O at 1.86–2.16 Å
Sb ×1; neighbours 3 O at 1.97–2.08 Å
Sb ×1; neighbours 5 O at 1.82–2.04 Å
O ×1; neighbours 1 Sb at 1.91 Å, 2 Mg at 2.13 Å
O ×1; neighbours 2 Sb at 1.95–2.00 Å, 1 Mg at 2.09 Å
O ×1; neighbours 3 Sb at 2.00–2.16 Å
O ×1; neighbours 3 Sb at 2.01–2.10 Å
O ×1; neighbours 2 Sb at 1.92–1.98 Å
O ×1; neighbours 2 Sb at 1.86–2.08 Å
O ×1; neighbours 2 Sb at 1.92–1.97 Å
O ×1; neighbours 1 Sb at 1.82 Å, 1 Mg at 1.84 Å
O ×1; neighbours 2 Sb at 1.96–2.03 Å
O ×1; neighbours 2 Sb at 2.00–2.04 Å, 1 Mg at 2.05 Å
Volume 200.3 Å³ per formula unit, formation energy -2374 kJ/mol

---

CuUO4
Space group P2_1/c (No. 14), 12 atoms in the conventional cell
Cell: a = 5.466 Å, b = 4.963 Å, c = 6.173 Å, β = 111.78 °
U ×2; neighbours 6 O at 1.89–2.23 Å
Cu ×2; neighbours 4 O at 1.93–1.95 Å
O ×4; neighbours 1 U at 1.89 Å, 1 Cu at 1.95 Å
O ×4; neighbours 1 Cu at 1.93 Å, 2 U at 2.16–2.23 Å
Volume 77.8 Å³ per formula unit, formation energy -1412 kJ/mol

---

BaAu
Space group Pnma (No. 62), 8 atoms in the conventional cell
Cell: a = 8.346 Å, b = 4.877 Å, c = 6.376 Å
Ba ×4; neighbours 7 Au at 3.37–3.43 Å, 10 Ba at 4.16–4.88 Å
Au ×4; neighbours 2 Au at 3.04 Å, 7 Ba at 3.37–3.43 Å
Volume 64.9 Å³ per formula unit, formation energy -123 kJ/mol

---

Au5Sn
Space group R32 (No. 155), 18 atoms in the conventional cell
Cell: a = 5.060 Å, c = 14.230 Å
Sn ×3; neighbours 12 Au at 2.92 Å
Au ×6; neighbours 9 Au at 2.89–2.93 Å, 3 Sn at 2.92 Å
Au ×9; neighbours 10 Au at 2.89–2.94 Å, 2 Sn at 2.92 Å
Volume 105.2 Å³ per formula unit, formation energy -15 kJ/mol
Same arrangement of atoms: MgHo5, MgCu5, Mg5Ge, MgYb5

---

Li2ZrF6
Space group P2_1/c (No. 14), 36 atoms in the conventional cell
Cell: a = 7.370 Å, b = 4.889 Å, c = 10.883 Å, β = 106.98 °
Li ×4; neighbours 5 F at 1.89–2.11 Å
Li ×4; neighbours 5 F at 1.88–2.19 Å
Zr ×4; neighbours 8 F at 2.01–2.34 Å
F ×4; neighbours 1 Li at 2.00 Å, 2 Zr at 2.13–2.22 Å
F ×4; neighbours 2 Li at 1.88–1.95 Å, 1 Zr at 2.06 Å
F ×4; neighbours 1 Li at 1.98 Å, 2 Zr at 2.10–2.34 Å
F ×4; neighbours 2 Li at 1.89–1.97 Å, 1 Zr at 2.06 Å
F ×4; neighbours 2 Li at 1.91–2.19 Å, 1 Zr at 2.01 Å
F ×4; neighbours 2 Li at 1.92–2.11 Å, 1 Zr at 2.01 Å
Volume 93.8 Å³ per formula unit, formation energy -3185 kJ/mol

---

K4MoO8
Space group P1 (No. 1), 13 atoms in the conventional cell
Cell: a = 5.692 Å, b = 6.268 Å, c = 7.704 Å, α = 71.63 °, β = 69.80 °, γ = 66.31 °
K ×1; neighbours 8 O at 2.56–3.10 Å
K ×1; neighbours 7 O at 2.55–3.12 Å
K ×1; neighbours 8 O at 2.55–3.36 Å
K ×1; neighbours 8 O at 2.57–3.53 Å
Mo ×1; neighbours 5 O at 1.75–2.01 Å
O ×1; neighbours 1 O at 1.47 Å, 5 K at 2.57–3.45 Å
O ×1; neighbours 1 Mo at 1.75 Å, 4 K at 2.71–3.10 Å
O ×1; neighbours 1 Mo at 1.75 Å, 3 K at 2.68–2.93 Å
O ×1; neighbours 2 O at 1.46 Å, 4 K at 2.55–3.53 Å
O ×1; neighbours 1 O at 1.46 Å, 4 K at 2.55–2.80 Å
O ×1; neighbours 1 Mo at 1.76 Å, 3 K at 2.66–2.77 Å
O ×1; neighbours 1 O at 1.51 Å, 1 Mo at 2.01 Å, 4 K at 2.80–3.20 Å
O ×1; neighbours 1 O at 1.51 Å, 1 Mo at 1.99 Å, 4 K at 2.69–3.36 Å
Volume 231.2 Å³ per formula unit, formation energy -1905 kJ/mol

---

Crystal structures (±0.05 eV per atom)

NiPd3
Space group P6_3/mmc (No. 194), 8 atoms in the conventional cell
Cell: a = 5.376 Å, c = 4.415 Å
Ni ×2; neighbours 12 Pd at 2.69 Å
Pd ×6; neighbours 8 Pd at 2.66–2.72 Å, 4 Ni at 2.69 Å
Volume 55.2 Å³ per formula unit, formation energy 0.01 eV per formula unit
Same arrangement of atoms: ReAg3, Sc3As, SrYb3, Ho3Lu

Na2SrAl4B4O14
Space group P3 (No. 143), 25 atoms in the conventional cell
Cell: a = 4.884 Å, c = 15.605 Å
Na ×1; neighbours 6 O at 2.37–2.90 Å
Na ×1; neighbours 6 O at 2.26–2.68 Å
Sr ×1; neighbours 9 O at 2.48–3.18 Å
Al ×1; neighbours 4 O at 1.64–1.78 Å
Al ×1; neighbours 4 O at 1.74 Å
Al ×1; neighbours 4 O at 1.69–1.77 Å
Al ×1; neighbours 4 O at 1.71–1.75 Å
B ×1; neighbours 3 O at 1.38 Å
B ×1; neighbours 3 O at 1.37 Å
B ×1; neighbours 3 O at 1.37 Å
B ×1; neighbours 3 O at 1.37 Å
O ×1; neighbours 2 Al at 1.69–1.74 Å, 3 Na at 2.90 Å
O ×1; neighbours 2 Al at 1.64–1.71 Å
O ×3; neighbours 1 B at 1.37 Å, 1 Al at 1.75 Å, 1 Na at 2.26 Å
O ×3; neighbours 1 B at 1.37 Å, 1 Al at 1.77 Å, 1 Sr at 2.59 Å
O ×3; neighbours 1 B at 1.38 Å, 1 Al at 1.75 Å, 2 Na at 2.37–2.68 Å
O ×3; neighbours 1 B at 1.37 Å, 1 Al at 1.78 Å, 2 Sr at 2.48–3.18 Å
Volume 322.4 Å³ per formula unit, formation energy -75.64 eV per formula unit

Li8TeO6
Space group R-3 (No. 148), 45 atoms in the conventional cell
Cell: a = 5.510 Å, c = 15.653 Å
Li ×18; neighbours 4 O at 1.87–2.00 Å
Li ×6; neighbours 6 O at 2.13–2.46 Å
Te ×3; neighbours 6 O at 2.19 Å
O ×18; neighbours 6 Li at 1.87–2.46 Å, 1 Te at 2.19 Å
Volume 137.2 Å³ per formula unit, formation energy -27.99 eV per formula unit
Same arrangement of atoms: Li8HfO6, Li8PtO6, Li8NbS6, Li8SnO6

Ca2ScSbO6
Space group P2_1/c (No. 14), 20 atoms in the conventional cell
Cell: a = 5.474 Å, b = 5.619 Å, c = 9.543 Å, β = 124.99 °
Ca ×4; neighbours 8 O at 2.33–2.76 Å
Sc ×2; neighbours 6 O at 2.09 Å
Sb ×2; neighbours 6 O at 1.97 Å
O ×4; neighbours 1 Sb at 1.97 Å, 1 Sc at 2.09 Å, 3 Ca at 2.36–2.75 Å
O ×4; neighbours 1 Sb at 1.98 Å, 1 Sc at 2.09 Å, 3 Ca at 2.36–2.76 Å
O ×4; neighbours 1 Sb at 1.97 Å, 1 Sc at 2.09 Å, 2 Ca at 2.33–2.42 Å
Volume 120.2 Å³ per formula unit, formation energy -30.74 eV per formula unit

Cs2MoO4
Space group Pnma (No. 62), 28 atoms in the conventional cell
Cell: a = 13.865 Å, b = 6.535 Å, c = 8.041 Å
Cs ×4; neighbours 8 O at 2.94–3.61 Å
Cs ×4; neighbours 6 O at 3.02–3.36 Å
Mo ×4; neighbours 4 O at 1.76–1.78 Å
O ×4; neighbours 1 Mo at 1.76 Å, 4 Cs at 3.04–3.61 Å
O ×4; neighbours 1 Mo at 1.78 Å, 4 Cs at 2.96–3.36 Å
O ×8; neighbours 1 Mo at 1.77 Å, 3 Cs at 2.94–3.12 Å
Volume 182.2 Å³ per formula unit, formation energy -15.42 eV per formula unit

Nd3AlFeS7
Space group P6_3 (No. 173), 24 atoms in the conventional cell
Cell: a = 9.869 Å, c = 6.001 Å
Nd ×6; neighbours 8 S at 2.80–3.54 Å
Al ×2; neighbours 4 S at 2.20–2.24 Å
Fe ×2; neighbours 6 S at 2.50–2.57 Å
S ×6; neighbours 2 Fe at 2.50–2.57 Å, 4 Nd at 2.83–3.54 Å
S ×6; neighbours 1 Al at 2.24 Å, 3 Nd at 2.80–2.97 Å
S ×2; neighbours 1 Al at 2.20 Å, 3 Nd at 2.83 Å
Volume 253.1 Å³ per formula unit, formation energy -22.84 eV per formula unit
Same arrangement of atoms: Sm3MnGaS7, CoNd3AlS7, Ce3AlFeS7, Dy3AlFeS7